Relaxed crystal structures (computed, ±5 kJ/mol per atom)

K2Na2MgTi2O6
Space group Pm (No. 6), 13 atoms in the conventional cell
Cell: a = 6.027 Å, b = 5.681 Å, c = 6.443 Å, β = 114.05 °
K ×1 at 0.1797 0.0000 0.3551
K ×1 at 0.7520 0.5000 0.4211
Na ×1 at 0.6273 0.0000 0.2381
Na ×1 at 0.4649 0.5000 0.8538
Mg ×1 at 0.2232 0.0000 0.8458
Ti ×1 at 0.1167 0.5000 0.1192
Ti ×1 at 0.7535 0.0000 0.8418
O ×2 at 0.8215 0.2592 0.0210
O ×2 at 0.2962 0.7389 0.0600
O ×1 at 0.8719 0.0000 0.6171
O ×1 at 0.2094 0.5000 0.4134
Volume 201.5 Å³ per formula unit, formation energy −2887 kJ/mol

K6Na14MgTl18
Space group Pm-3 (No. 200), 39 atoms in the conventional cell
Cell: a = 10.450 Å
K ×6 at 0.5000 0.1873 0.0000
Na ×8 at 0.7189 0.2811 0.2811
Na ×6 at 0.0000 0.3303 0.5000
Mg ×1 at 0.0000 0.0000 0.0000
Tl ×6 at 0.5000 0.2794 0.5000
Tl ×12 at 0.7466 0.0000 0.1553
Volume 1141.2 Å³ per formula unit, formation energy −736 kJ/mol
Same arrangement of atoms: K6Na14CdTl18

KMg14Nb
Space group P-6m2 (No. 187), 16 atoms in the conventional cell
Cell: a = 6.485 Å, c = 10.324 Å
K ×1 at 0.6667 0.3333 0.0000
Mg ×3 at 0.6774 0.8387 0.0000
Mg ×3 at 0.6617 0.8308 0.5000
Mg ×6 at 0.8317 0.1683 0.2691
Mg ×2 at 0.3333 0.6667 0.2409
Nb ×1 at 0.6667 0.3333 0.5000
Volume 376.0 Å³ per formula unit, formation energy 278 kJ/mol
Same arrangement of atoms: NaSrMg14, SrMg14Bi, CaMg14Ga, Mg14FeSn

KMg6Nb
Space group Cmmm (No. 65), 16 atoms in the conventional cell
Cell: a = 9.251 Å, b = 9.274 Å, c = 4.543 Å
K ×2 at 0.5000 0.5000 0.0000
Mg ×4 at 0.2500 0.7500 0.0000
Mg ×4 at 0.2807 0.0000 0.5000
Mg ×4 at 0.5000 0.7807 0.5000
Nb ×2 at 0.5000 0.0000 0.0000
Volume 194.9 Å³ per formula unit, formation energy 231 kJ/mol